# Crystal structures (computed, ±0.05 eV per atom)

Dy2RhPd
Space group Fm-3m (No. 225), 16 atoms in the conventional cell
Cell: a = 6.845 Å
Dy ×8 at 0.7500 0.2500 0.2500; neighbours 4 Rh at 2.96 Å, 4 Pd at 2.96 Å, 6 Dy at 3.42 Å
Pd ×4 at 0.0000 0.0000 0.5000; neighbours 8 Dy at 2.96 Å, 6 Rh at 3.42 Å
Rh ×4 at 0.0000 0.0000 0.0000; neighbours 8 Dy at 2.96 Å, 6 Pd at 3.42 Å
Volume 80.2 Å³ per formula unit, formation energy -3.54 eV per formula unit

Li3Co3Fe2O10
Space group Pm (No. 6), 36 atoms in the conventional cell
Cell: a = 5.072 Å, b = 2.828 Å, c = 23.174 Å, β = 95.18 °
Li ×1 at 0.8076 0.5000 0.3972; neighbours 6 O at 2.06–2.20 Å
Li ×1 at 0.7992 0.0000 0.9062; neighbours 6 O at 2.09–2.11 Å
Li ×1 at 0.4312 0.5000 0.2098; neighbours 6 O at 1.99–2.41 Å
Li ×1 at 0.1696 0.0000 0.0911; neighbours 6 O at 1.99–2.40 Å
Li ×1 at 0.4048 0.0000 0.7052; neighbours 6 O at 2.00–2.19 Å
Li ×1 at 0.1824 0.5000 0.5851; neighbours 6 O at 1.89–2.42 Å
Fe ×1 at 0.8948 0.5000 0.6985; neighbours 6 O at 1.86–1.91 Å
Fe ×1 at 0.5119 0.5000 0.4971; neighbours 6 O at 1.99–2.04 Å
Fe ×1 at 0.2996 0.5000 0.9057; neighbours 6 O at 1.85–1.89 Å
Fe ×1 at 0.0927 0.0000 0.8030; neighbours 6 O at 1.99–2.04 Å
Co ×1 at 0.9084 0.0000 0.1983; neighbours 6 O at 1.87–1.92 Å
Co ×1 at 0.6928 0.5000 0.1022; neighbours 6 O at 1.87–1.92 Å
Co ×1 at 0.4933 0.0000 0.0040; neighbours 6 O at 1.87–1.92 Å
Co ×1 at 0.6992 0.0000 0.6011; neighbours 6 O at 1.88–1.94 Å
Co ×1 at 0.3036 0.0000 0.3951; neighbours 6 O at 1.86–1.89 Å
Co ×1 at 0.1076 0.5000 0.2969; neighbours 6 O at 1.88–1.91 Å
O ×1 at 0.9983 0.0000 0.3438; neighbours 3 Co at 1.86–1.90 Å, 2 Li at 2.16 Å
O ×1 at 0.7962 0.0000 0.0562; neighbours 3 Co at 1.87 Å, 1 Li at 1.99 Å
O ×1 at 0.8051 0.5000 0.2439; neighbours 3 Co at 1.87 Å, 1 Li at 1.99 Å
O ×1 at 0.9818 0.5000 0.8564; neighbours 3 Fe at 1.89–1.99 Å, 2 Li at 2.09 Å
O ×1 at 0.8196 0.5000 0.5572; neighbours 2 Co at 1.88 Å, 1 Li at 1.89 Å, 1 Fe at 2.00 Å
O ×1 at 0.5834 0.0000 0.1504; neighbours 3 Co at 1.90 Å, 3 Li at 2.16–2.40 Å
O ×1 at 0.7742 0.0000 0.7433; neighbours 3 Fe at 1.89–2.03 Å, 1 Li at 2.00 Å
O ×1 at 0.6229 0.0000 0.4439; neighbours 1 Co at 1.89 Å, 2 Fe at 1.99 Å, 2 Li at 2.06 Å
O ×1 at 0.3823 0.5000 0.0511; neighbours 3 Co at 1.88–1.90 Å, 2 Li at 2.05 Å
O ×1 at 0.5817 0.5000 0.6504; neighbours 1 Fe at 1.86 Å, 2 Co at 1.94 Å, 3 Li at 2.15–2.42 Å
O ×1 at 0.4127 0.5000 0.3495; neighbours 3 Co at 1.88 Å, 1 Li at 2.20 Å
O ×1 at 0.6061 0.5000 0.9556; neighbours 1 Fe at 1.85 Å, 2 Co at 1.92 Å, 2 Li at 2.11 Å
O ×1 at 0.3867 0.0000 0.5503; neighbours 1 Co at 1.89 Å, 2 Li at 1.97 Å, 2 Fe at 2.02 Å
O ×1 at 0.2188 0.0000 0.2491; neighbours 3 Co at 1.88–1.91 Å, 2 Li at 2.04 Å
O ×1 at 0.4211 0.0000 0.8609; neighbours 3 Fe at 1.89–2.04 Å, 1 Li at 2.10 Å
O ×1 at 0.1841 0.5000 0.4392; neighbours 2 Co at 1.88 Å, 1 Fe at 2.04 Å, 1 Li at 2.06 Å
O ×1 at 0.0180 0.5000 0.1500; neighbours 3 Co at 1.90 Å, 3 Li at 2.15–2.41 Å
O ×1 at 0.2079 0.5000 0.7490; neighbours 3 Fe at 1.88–2.01 Å, 2 Li at 2.05 Å
O ×1 at 0.1809 0.0000 0.9506; neighbours 2 Fe at 1.89 Å, 1 Co at 1.92 Å, 1 Li at 2.11 Å
O ×1 at 0.0219 0.0000 0.6530; neighbours 2 Fe at 1.91 Å, 1 Co at 1.94 Å, 3 Li at 2.19–2.32 Å
Volume 165.5 Å³ per formula unit, formation energy -28.42 eV per formula unit

Li9V3P8O29
Space group P1 (No. 1), 98 atoms in the conventional cell
Cell: a = 9.700 Å, b = 9.735 Å, c = 13.364 Å, α = 88.34 °, β = 88.31 °, γ = 60.20 °
Li: neighbours 3 to 5 O at 1.82–2.28 Å
V: neighbours 6 O at 1.92–2.29 Å
P: neighbours 4 O at 1.49–1.61 Å
O: neighbours 1 to 2 P at 1.49–1.61 Å, 0 to 3 Li at 1.82–2.28 Å, 0 to 2 V at 1.92–2.29 Å
Volume 547.2 Å³ per formula unit, formation energy -128.77 eV per formula unit

Ba2LaReO6
Space group Fm-3m (No. 225), 40 atoms in the conventional cell
Cell: a = 8.584 Å
Ba ×8 at 0.2500 0.2500 0.7500; neighbours 12 O at 3.04 Å
La ×4 at 0.0000 0.0000 0.5000; neighbours 6 O at 2.33 Å
Re ×4 at 0.5000 0.0000 0.5000; neighbours 6 O at 1.96 Å
O ×24 at 0.5000 0.0000 0.2720; neighbours 1 Re at 1.96 Å, 1 La at 2.33 Å, 4 Ba at 3.04 Å
Volume 158.1 Å³ per formula unit, formation energy -28.10 eV per formula unit

K2OsH2CCl5O2
Space group P2_1/c (No. 14), 104 atoms in the conventional cell
Cell: a = 13.489 Å, b = 7.075 Å, c = 22.009 Å, β = 98.63 °
K ×4 at 0.6387 0.0966 0.7922; neighbours 2 O at 2.62–2.79 Å, 5 Cl at 3.03–3.28 Å
K ×4 at 0.6525 0.3816 0.5040; neighbours 10 Cl at 3.11–3.96 Å
K ×4 at 0.8207 0.5895 0.7826; neighbours 2 O at 2.68–2.72 Å, 7 Cl at 3.07–3.55 Å
K ×4 at 0.8565 0.8533 0.5089; neighbours 10 Cl at 3.09–3.75 Å
H ×4 at 0.6394 0.4115 0.6910; neighbours 1 O at 0.97 Å
H ×4 at 0.7281 0.2857 0.6842; neighbours 1 O at 0.97 Å
H ×4 at 0.7738 0.9343 0.6929; neighbours 1 O at 0.97 Å
H ×4 at 0.8513 0.0192 0.7415; neighbours 1 O at 0.97 Å
Os ×4 at 0.5845 0.6622 0.8897; neighbours 1 C at 1.86 Å, 5 Cl at 2.34–2.43 Å
Os ×4 at 0.9247 0.3370 0.6131; neighbours 1 C at 1.86 Å, 5 Cl at 2.34–2.45 Å
C ×4 at 0.5268 0.0042 0.6244; neighbours 1 O at 1.15 Å, 1 Os at 1.86 Å
C ×4 at 0.9687 0.0058 0.8741; neighbours 1 O at 1.15 Å, 1 Os at 1.86 Å
Cl ×4 at 0.5987 0.6689 0.9970; neighbours 1 Os at 2.34 Å, 4 K at 3.26–3.96 Å
Cl ×4 at 0.5088 0.4479 0.6118; neighbours 1 Os at 2.38 Å, 3 K at 3.28–3.32 Å
Cl ×4 at 0.5786 0.6746 0.7815; neighbours 1 Os at 2.37 Å, 3 K at 3.09–3.32 Å
Cl ×4 at 0.6937 0.4005 0.8956; neighbours 1 Os at 2.36 Å, 4 K at 3.14–3.52 Å
Cl ×4 at 0.7343 0.8581 0.8998; neighbours 1 Os at 2.43 Å, 4 K at 3.03–3.54 Å
Cl ×4 at 0.7780 0.1285 0.6025; neighbours 1 Os at 2.45 Å, 2 K at 3.11–3.13 Å
Cl ×4 at 0.8141 0.5909 0.6206; neighbours 1 Os at 2.36 Å, 3 K at 3.20–3.55 Å
Cl ×4 at 0.9773 0.5655 0.8992; neighbours 1 Os at 2.37 Å, 3 K at 3.07–3.16 Å
Cl ×4 at 0.8941 0.3620 0.5058; neighbours 1 Os at 2.34 Å, 4 K at 3.26–3.75 Å
Cl ×4 at 0.9499 0.2842 0.7206; neighbours 1 Os at 2.37 Å, 2 K at 3.21–3.40 Å
O ×4 at 0.5920 0.9018 0.6391; neighbours 1 C at 1.15 Å
O ×4 at 0.6940 0.3441 0.7151; neighbours 2 H at 0.97 Å, 2 K at 2.62–2.72 Å
O ×4 at 0.7924 0.9395 0.7371; neighbours 2 H at 0.97 Å, 2 K at 2.68–2.79 Å
O ×4 at 0.9064 0.1156 0.8613; neighbours 1 C at 1.15 Å
Volume 259.6 Å³ per formula unit, formation energy -16.95 eV per formula unit

SrMg14Ga
Space group P-6m2 (No. 187), 16 atoms in the conventional cell
Cell: a = 6.521 Å, c = 10.392 Å
Sr ×1 at 0.6667 0.3333 0.0000; neighbours 12 Mg at 3.26–3.35 Å
Mg ×3 at 0.6810 0.8405 0.0000; neighbours 10 Mg at 3.12–3.40 Å, 2 Sr at 3.26 Å
Mg ×3 at 0.6567 0.8284 0.5000; neighbours 10 Mg at 3.09–3.36 Å, 2 Ga at 3.26 Å
Mg ×6 at 0.8338 0.1662 0.2667; neighbours 1 Ga at 3.07 Å, 10 Mg at 3.09–3.33 Å, 1 Sr at 3.35 Å
Mg ×2 at 0.3333 0.6667 0.2404; neighbours 12 Mg at 3.18–3.27 Å
Ga ×1 at 0.6667 0.3333 0.5000; neighbours 12 Mg at 3.07–3.26 Å
Volume 382.7 Å³ per formula unit, formation energy 0.49 eV per formula unit

CoLa2RuO6
Space group P2_1/c (No. 14), 20 atoms in the conventional cell
Cell: a = 5.523 Å, b = 5.725 Å, c = 9.543 Å, β = 125.17 °
La ×4 at 0.2647 0.5556 0.7501; neighbours 10 O at 2.41–3.33 Å
Co ×2 at 0.0000 0.5000 0.0000; neighbours 6 O at 2.06–2.09 Å
Ru ×2 at 0.5000 0.0000 0.0000; neighbours 6 O at 1.96–2.02 Å
O ×4 at 0.7506 0.7997 0.9571; neighbours 1 Ru at 2.01 Å, 1 Co at 2.09 Å, 3 La at 2.42–2.72 Å
O ×4 at 0.6525 0.2909 0.9544; neighbours 1 Ru at 2.02 Å, 1 Co at 2.08 Å, 3 La at 2.42–2.73 Å
O ×4 at 0.1722 0.9817 0.7565; neighbours 1 Ru at 1.96 Å, 1 Co at 2.06 Å, 4 La at 2.41–3.33 Å
Volume 123.3 Å³ per formula unit, formation energy -25.05 eV per formula unit

FeSn
Space group P6_3/mmc (No. 194), 4 atoms in the conventional cell
Cell: a = 4.039 Å, c = 5.150 Å
Fe ×2 at 0.0000 0.0000 0.0000; neighbours 2 Fe at 2.58 Å, 6 Sn at 2.66 Å
Sn ×2 at 0.6667 0.3333 0.2500; neighbours 6 Fe at 2.66 Å, 6 Sn at 3.47 Å
Volume 36.4 Å³ per formula unit, formation energy 0.35 eV per formula unit